# Crystal structure (calculated, ±0.03 eV/atom)

Co3PtF6
Space group P1 (No. 1), 10 atoms in the conventional cell
Cell: a = 5.222 Å, b = 5.643 Å, c = 6.089 Å, α = 94.58 °, β = 111.49 °, γ = 109.67 °
Co ×1 at 0.9878 0.4939 0.9980; neighbours 2 F at 1.84 Å, 1 Co at 2.55 Å
Co ×1 at 0.4937 0.4968 0.5282; neighbours 4 F at 1.95 Å
Co ×1 at 0.4922 0.4981 0.9743; neighbours 2 F at 1.84 Å, 1 Co at 2.55 Å
Pt ×1 at 0.0034 0.0029 0.0018; neighbours 4 F at 1.96–1.99 Å
F ×1 at 0.3330 0.1423 0.8976; neighbours 1 Co at 1.84 Å, 1 Pt at 1.99 Å
F ×1 at 0.6657 0.8523 0.0950; neighbours 1 Co at 1.85 Å, 1 Pt at 1.99 Å
F ×1 at 0.8689 0.4456 0.6681; neighbours 2 Co at 1.84–1.96 Å
F ×1 at 0.1467 0.5623 0.3315; neighbours 2 Co at 1.84–1.95 Å
F ×1 at 0.7173 0.8704 0.6596; neighbours 1 Co at 1.96 Å, 1 Pt at 1.96 Å
F ×1 at 0.2914 0.1354 0.3459; neighbours 1 Co at 1.96 Å, 1 Pt at 1.97 Å
Volume 152.9 Å³ per formula unit, formation energy -1.191 eV/atom